## Crystal structure (calculated, from a machine-learned potential, ±0.03 eV per atom)

CuC2N2O6
Space group P-1 (No. 2), 11 atoms in the conventional cell
Cell: a = 4.707 Å, b = 5.089 Å, c = 6.843 Å, α = 101.54 °, β = 91.09 °, γ = 103.54 °
Cu ×1 at 0.0000 0.0000 0.0000; neighbours 4 O at 1.95 Å
C ×2 at 0.8587 0.4509 0.9314; neighbours 2 O at 1.25 Å, 1 C at 1.53 Å
N ×2 at 0.7598 0.0857 0.3560; neighbours 1 O at 1.15 Å
O ×2 at 0.7570 0.1946 0.8800; neighbours 1 C at 1.25 Å, 1 Cu at 1.95 Å
O ×2 at 0.2459 0.3652 0.1180; neighbours 1 C at 1.25 Å, 1 Cu at 1.95 Å
O ×2 at 0.7145 0.2996 0.4099; neighbours 1 N at 1.15 Å
Volume 155.8 Å³ per formula unit, formation energy -5.99 eV per formula unit